# Relaxed crystal structures (calculated, from a machine-learned potential, ±1.2 kcal/mol per atom)

CoRuH16N10ClO10
Space group P2_1/c (No. 14), 156 atoms in the conventional cell
Cell: a = 5.959 Å, b = 17.595 Å, c = 14.254 Å, β = 95.07 °
Co ×4 at 0.8595 0.5022 0.2671; neighbours 5 N at 1.93–1.97 Å, 1 Cl at 2.27 Å
H ×4 at 0.0674 0.7174 0.8785; neighbours 1 O at 0.97 Å
H ×4 at 0.6106 0.5528 0.3906; neighbours 1 N at 1.02 Å
H ×4 at 0.8755 0.5709 0.4225; neighbours 1 N at 1.02 Å
H ×4 at 0.7736 0.4851 0.4359; neighbours 1 N at 1.02 Å
H ×4 at 0.7405 0.3667 0.2246; neighbours 1 N at 1.03 Å
H ×4 at 0.8262 0.3726 0.3368; neighbours 1 N at 1.02 Å
H ×4 at 0.5731 0.4012 0.3000; neighbours 1 N at 1.02 Å
H ×4 at 0.8730 0.6477 0.2617; neighbours 1 N at 1.02 Å
H ×4 at 0.1165 0.6133 0.3004; neighbours 1 N at 1.02 Å
H ×4 at 0.0419 0.6124 0.1882; neighbours 1 N at 1.02 Å
H ×4 at 0.4441 0.5099 0.2375; neighbours 1 N at 1.02 Å
H ×4 at 0.5524 0.5285 0.1384; neighbours 1 N at 1.01 Å
H ×4 at 0.5527 0.5934 0.2214; neighbours 1 N at 1.02 Å
H ×4 at 0.8782 0.4226 0.1196; neighbours 1 N at 1.03 Å
H ×4 at 0.9022 0.5132 0.0921; neighbours 1 N at 1.02 Å
H ×4 at 0.1175 0.4659 0.1418; neighbours 1 N at 1.02 Å
Ru ×4 at 0.4373 0.7294 0.9702; neighbours 5 N at 1.77–2.11 Å, 1 O at 1.95 Å
N ×4 at 0.6484 0.7670 0.0522; neighbours 1 O at 1.14 Å, 1 Ru at 1.77 Å
N ×4 at 0.2688 0.6846 0.0788; neighbours 2 O at 1.23 Å, 1 Ru at 2.07 Å
N ×4 at 0.6112 0.6275 0.9643; neighbours 2 O at 1.23 Å, 1 Ru at 2.08 Å
N ×4 at 0.5740 0.7733 0.8503; neighbours 2 O at 1.23–1.25 Å, 1 Ru at 2.11 Å
N ×4 at 0.2454 0.8279 0.9768; neighbours 2 O at 1.24 Å, 1 Ru at 2.08 Å
N ×4 at 0.7689 0.5308 0.3917; neighbours 3 H at 1.02 Å, 1 Co at 1.97 Å
N ×4 at 0.7358 0.4002 0.2835; neighbours 3 H at 1.02 Å, 1 Co at 1.96 Å
N ×4 at 0.9822 0.6042 0.2525; neighbours 3 H at 1.02 Å, 1 Co at 1.96 Å
N ×4 at 0.5734 0.5370 0.2090; neighbours 3 H at 1.01 Å, 1 Co at 1.93 Å
N ×4 at 0.9481 0.4734 0.1422; neighbours 3 H at 1.02 Å, 1 Co at 1.97 Å
Cl ×4 at 0.1955 0.4644 0.3390; neighbours 1 Co at 2.27 Å
O ×4 at 0.2048 0.7274 0.1395; neighbours 1 N at 1.23 Å
O ×4 at 0.2315 0.6154 0.0816; neighbours 1 N at 1.24 Å
O ×4 at 0.7380 0.6075 0.0335; neighbours 1 N at 1.24 Å
O ×4 at 0.5839 0.5864 0.8942; neighbours 1 N at 1.23 Å
O ×4 at 0.7296 0.7428 0.8135; neighbours 1 N at 1.23 Å
O ×4 at 0.4900 0.8331 0.8160; neighbours 1 N at 1.25 Å
O ×4 at 0.0430 0.8279 0.9478; neighbours 1 N at 1.24 Å
O ×4 at 0.3338 0.8862 0.0113; neighbours 1 N at 1.24 Å
O ×4 at 0.7734 0.7908 0.1094; neighbours 1 N at 1.14 Å
O ×4 at 0.2000 0.6853 0.8844; neighbours 1 H at 0.97 Å, 1 Ru at 1.95 Å
Volume 372.2 Å³ per formula unit, formation energy -404 kcal/mol

---

LaNb2HO7
Space group P2/m (No. 10), 11 atoms in the conventional cell
Cell: a = 3.817 Å, b = 3.887 Å, c = 11.328 Å, β = 91.96 °
La ×1 at 0.5000 0.5000 0.5000; neighbours 12 O at 2.53–2.79 Å
Nb ×2 at 0.9731 0.0000 0.7137; neighbours 6 O at 1.69–2.43 Å
H ×1 at 0.5000 0.5000 0.0000
O ×2 at 0.9935 0.0000 0.8631; neighbours 1 Nb at 1.69 Å
O ×1 at 0.0000 0.0000 0.5000; neighbours 2 Nb at 2.43 Å, 4 La at 2.72 Å
O ×2 at 0.4630 0.0000 0.6515; neighbours 2 Nb at 2.02–2.05 Å, 2 La at 2.60 Å
O ×2 at 0.9691 0.5000 0.6636; neighbours 2 Nb at 2.02 Å, 2 La at 2.53–2.79 Å
Volume 168.0 Å³ per formula unit, formation energy -584 kcal/mol

---

GaGeS4
Space group P1 (No. 1), 24 atoms in the conventional cell
Cell: a = 8.887 Å, b = 9.100 Å, c = 10.528 Å, α = 114.13 °, β = 90.03 °, γ = 119.21 °
Ga ×1 at 0.8784 0.3075 0.7685; neighbours 4 S at 2.21–2.55 Å
Ga ×1 at 0.0714 0.6911 0.7316; neighbours 4 S at 2.21–2.56 Å
Ga ×1 at 0.4205 0.4548 0.0931; neighbours 4 S at 2.23–2.44 Å
Ga ×1 at 0.4675 0.5469 0.4066; neighbours 4 S at 2.23–2.44 Å
Ge ×1 at 0.9613 0.1025 0.9517; neighbours 4 S at 2.18–2.26 Å
Ge ×1 at 0.3577 0.8972 0.5485; neighbours 4 S at 2.18–2.27 Å
Ge ×1 at 0.1931 0.1810 0.6968; neighbours 4 S at 2.19–2.29 Å
Ge ×1 at 0.5131 0.8188 0.8031; neighbours 4 S at 2.19–2.29 Å
S ×1 at 0.8076 0.5007 0.7510; neighbours 2 Ga at 2.21 Å
S ×1 at 0.6288 0.5020 0.2497; neighbours 2 Ga at 2.23 Å
S ×1 at 0.7163 0.9187 0.9936; neighbours 2 Ge at 2.19–2.24 Å
S ×1 at 0.2959 0.0805 0.5063; neighbours 2 Ge at 2.19–2.24 Å
S ×1 at 0.3612 0.6926 0.1985; neighbours 1 S at 2.09 Å, 1 Ga at 2.31 Å
S ×1 at 0.1710 0.3067 0.3018; neighbours 1 S at 2.09 Å, 1 Ga at 2.31 Å
S ×1 at 0.0004 0.9357 0.7404; neighbours 2 Ge at 2.26–2.29 Å, 1 Ga at 2.56 Å
S ×1 at 0.5637 0.0641 0.7599; neighbours 2 Ge at 2.27–2.29 Å, 1 Ga at 2.55 Å
S ×1 at 0.0098 0.2219 0.5967; neighbours 1 Ge at 2.19 Å, 1 Ga at 2.23 Å
S ×1 at 0.2887 0.7766 0.9030; neighbours 1 Ge at 2.19 Å, 1 Ga at 2.23 Å
S ×1 at 0.1932 0.1637 0.0963; neighbours 1 S at 2.09 Å, 1 Ge at 2.25 Å, 1 Ga at 2.44 Å
S ×1 at 0.5283 0.8371 0.4035; neighbours 1 S at 2.09 Å, 1 Ge at 2.25 Å, 1 Ga at 2.44 Å
S ×1 at 0.9897 0.3690 0.9880; neighbours 1 Ge at 2.18 Å, 1 Ga at 2.24 Å
S ×1 at 0.1205 0.6299 0.5120; neighbours 1 Ge at 2.18 Å, 1 Ga at 2.24 Å
S ×1 at 0.4356 0.4115 0.8690; neighbours 1 Ge at 2.19 Å, 1 Ga at 2.24 Å
S ×1 at 0.5261 0.5895 0.6305; neighbours 1 Ge at 2.19 Å, 1 Ga at 2.24 Å
Volume 164.1 Å³ per formula unit, formation energy -62 kcal/mol

---

NaEuInNbO6
Space group F-43m (No. 216), 40 atoms in the conventional cell
Cell: a = 8.032 Å
Na ×4 at 0.0000 0.5000 0.0000; neighbours 12 O at 2.84 Å
Eu ×4 at 0.5000 0.5000 0.0000; neighbours 12 O at 2.84 Å
Nb ×4 at 0.7500 0.2500 0.2500; neighbours 6 O at 1.94 Å
In ×4 at 0.7500 0.2500 0.7500; neighbours 6 O at 2.07 Å
O ×24 at 0.9921 0.2500 0.2500; neighbours 1 Nb at 1.94 Å, 1 In at 2.07 Å, 2 Eu at 2.84 Å, 2 Na at 2.84 Å
Volume 129.6 Å³ per formula unit, formation energy -571 kcal/mol
Same arrangement of atoms: BaSrNiWO6, SrCoLaFeO6, BaTbEuSbO6, SrCoLaMnO6

---

Ca4P2O
Space group I4/mmm (No. 139), 14 atoms in the conventional cell
Cell: a = 4.475 Å, c = 15.001 Å
Ca ×4 at 0.5000 0.5000 0.3264; neighbours 1 O at 2.60 Å, 5 P at 2.86–3.21 Å
Ca ×4 at 0.5000 0.0000 0.5000; neighbours 2 O at 2.24 Å, 4 P at 3.03 Å
P ×4 at 0.5000 0.5000 0.1359; neighbours 9 Ca at 2.86–3.21 Å
O ×2 at 0.0000 0.0000 0.0000; neighbours 6 Ca at 2.24–2.60 Å
Volume 150.2 Å³ per formula unit, formation energy -302 kcal/mol
Same arrangement of atoms: Ba2HfS4, Sr4Bi2O, Rb4Br2O, Cs2CrCl4

---

RbNaH2
Space group P-4m2 (No. 115), 4 atoms in the conventional cell
Cell: a = 4.612 Å, c = 3.884 Å
Rb ×1 at 0.5000 0.5000 0.0000; neighbours 8 H at 2.99–3.04 Å
Na ×1 at 0.0000 0.0000 0.5000; neighbours 4 H at 2.31 Å
H ×2 at 0.5000 0.0000 0.5110; neighbours 2 Na at 2.31 Å, 4 Rb at 2.99–3.04 Å
Volume 82.6 Å³ per formula unit, formation energy -17 kcal/mol

---

MgHfS3O12
Space group R3c (No. 161), 102 atoms in the conventional cell
Cell: a = 8.681 Å, c = 22.257 Å
Hf ×6 at 0.3333 0.6667 0.3094; neighbours 6 O at 2.04–2.06 Å
Mg ×6 at 0.3333 0.6667 0.0219; neighbours 6 O at 2.02 Å
S ×18 at 0.2919 0.0087 0.2512; neighbours 4 O at 1.43–1.49 Å
O ×18 at 0.2060 0.0287 0.3034; neighbours 1 S at 1.44 Å, 1 Mg at 2.04 Å
O ×18 at 0.4632 0.3081 0.0303; neighbours 1 S at 1.49 Å, 1 Hf at 2.06 Å
O ×18 at 0.3608 0.4927 0.0751; neighbours 1 S at 1.43 Å, 1 Mg at 2.02 Å
O ×18 at 0.3060 0.8449 0.2573; neighbours 1 S at 1.49 Å, 1 Hf at 2.04 Å
Volume 242.1 Å³ per formula unit, formation energy -867 kcal/mol
Same arrangement of atoms: TiTaP3O12, ZrNbP3O12, ZnHfS3O12, HfNbP3O12

---

CsMg6V
Space group Pm (No. 6), 8 atoms in the conventional cell
Cell: a = 5.708 Å, b = 4.931 Å, c = 8.757 Å, β = 105.89 °
Cs ×1 at 0.1306 0.5000 0.0305; neighbours 14 Mg at 3.54–4.50 Å, 4 Cs at 4.93–5.71 Å
Mg ×1 at 0.5612 0.0000 0.9018; neighbours 4 Mg at 2.91–3.47 Å, 1 V at 2.96 Å, 4 Cs at 3.86–3.99 Å
Mg ×1 at 0.7839 0.0000 0.2795; neighbours 6 Mg at 3.07–3.20 Å, 2 V at 3.64–3.67 Å, 4 Cs at 4.14–4.50 Å
Mg ×1 at 0.9287 0.0000 0.6444; neighbours 2 V at 2.94–2.99 Å, 8 Mg at 3.07–3.51 Å, 2 Cs at 4.09 Å
Mg ×1 at 0.0908 0.5000 0.4669; neighbours 7 Mg at 2.87–3.20 Å, 2 V at 2.99 Å, 1 Cs at 3.89 Å
Mg ×1 at 0.5707 0.5000 0.4047; neighbours 7 Mg at 2.83–3.51 Å, 2 V at 3.07 Å, 1 Cs at 3.54 Å
Mg ×1 at 0.5401 0.5000 0.7221; neighbours 6 Mg at 2.83–3.51 Å, 2 V at 2.89 Å, 2 Cs at 3.70–4.03 Å
V ×1 at 0.3939 0.0000 0.5501; neighbours 11 Mg at 2.89–3.67 Å
Volume 237.1 Å³ per formula unit, formation energy 66 kcal/mol

* * *

# Relaxed crystal structure (±0.05 eV/atom)

Pm3Er
Space group P6_3/mmc (No. 194), 8 atoms in the conventional cell
Cell: a = 7.183 Å, c = 5.753 Å
Pm ×6 at 0.1679 0.3357 0.2500
Er ×2 at 0.3333 0.6667 0.7500
Volume 128.5 Å³ per formula unit, formation energy 0.011 eV/atom